# Crystal structures (computed, from a machine-learned potential, ±0.03 eV/atom)

Na3Zn3LaS6O24
Space group P1 (No. 1), 111 atoms in the conventional cell
Cell: a = 8.431 Å, b = 8.640 Å, c = 22.441 Å, α = 87.10 °, β = 89.05 °, γ = 62.06 °
Na: neighbours 5 to 8 O at 2.22–3.02 Å
La: neighbours 8 to 9 O at 2.34–2.91 Å
Zn: neighbours 4 to 6 O at 1.94–2.29 Å
S: neighbours 4 O at 1.44–1.51 Å
O: neighbours 1 S at 1.44–1.51 Å, 0 to 1 Zn at 1.94–2.29 Å, 0 to 1 La at 2.34–2.91 Å, 0 to 3 Na at 2.22–3.02 Å
Volume 480.7 Å³ per formula unit, formation energy -1.963 eV/atom

---

NaZnLa3S6O24
Space group P1 (No. 1), 105 atoms in the conventional cell
Cell: a = 8.616 Å, b = 8.737 Å, c = 24.347 Å, α = 91.01 °, β = 90.52 °, γ = 119.41 °
Na: neighbours 5 to 9 O at 2.24–3.03 Å
La: neighbours 6 to 8 O at 2.31–3.40 Å
Zn: neighbours 6 O at 1.98–2.34 Å
S: neighbours 4 O at 1.44–1.51 Å
O: neighbours 1 S at 1.44–1.51 Å, 0 to 1 Zn at 1.98–2.34 Å, 0 to 1 Na at 2.24–3.03 Å, 0 to 2 La at 2.31–3.40 Å
Volume 532.0 Å³ per formula unit, formation energy -2.237 eV/atom